# Relaxed crystal structures (computed, ±0.7 kcal/mol per atom)

### KBaLaMnO6
Space group F-43m (No. 216), 40 atoms in the conventional cell
Cell: a = 8.391 Å
K ×4; neighbours 12 O at 2.98 Å
Ba ×4; neighbours 12 O at 2.98 Å
La ×4; neighbours 6 O at 2.34 Å
Mn ×4; neighbours 6 O at 1.86 Å
O ×24; neighbours 1 Mn at 1.86 Å, 1 La at 2.34 Å, 2 Ba at 2.98 Å, 2 K at 2.98 Å
Volume 147.7 Å³ per formula unit, formation energy -513 kcal/mol

### CaCu3Cr4O12
Space group Im-3 (No. 204), 40 atoms in the conventional cell
Cell: a = 7.212 Å
Ca ×2; neighbours 12 O at 2.55 Å
Cr ×8; neighbours 6 O at 1.93 Å
Cu ×6; neighbours 4 O at 1.88 Å
O ×24; neighbours 1 Cu at 1.88 Å, 2 Cr at 1.93 Å, 1 Ca at 2.55 Å
Volume 187.6 Å³ per formula unit, formation energy -844 kcal/mol